## Relaxed crystal structures (calculated, ±0.7 kcal/mol per atom)

KLaYNbO6
Space group F-43m (No. 216), 40 atoms in the conventional cell
Cell: a = 8.282 Å
K ×4 at 0.7500 0.7500 0.2500; neighbours 12 O at 2.93 Å
La ×4 at 0.7500 0.7500 0.7500; neighbours 12 O at 2.93 Å
Y ×4 at 0.5000 0.0000 0.5000; neighbours 6 O at 2.18 Å
Nb ×4 at 0.5000 0.0000 0.0000; neighbours 6 O at 1.96 Å
O ×24 at 0.7371 0.5000 0.5000; neighbours 1 Nb at 1.96 Å, 1 Y at 2.18 Å, 2 La at 2.93 Å, 2 K at 2.93 Å
Volume 142.0 Å³ per formula unit, formation energy -734 kcal/mol
Same arrangement of atoms: BaCeEuSbO6, SrCaYNbO6, CaEuMnZrO6, NaBaDyWO6

KLaZrNbO6
Space group F-43m (No. 216), 40 atoms in the conventional cell
Cell: a = 8.121 Å
K ×4 at 0.7500 0.2500 0.7500; neighbours 12 O at 2.87 Å
La ×4 at 0.7500 0.7500 0.7500; neighbours 12 O at 2.87 Å
Zr ×4 at 0.0000 0.0000 0.0000; neighbours 6 O at 2.07 Å
Nb ×4 at 0.5000 0.0000 0.0000; neighbours 6 O at 1.99 Å
O ×24 at 0.7456 0.0000 0.0000; neighbours 1 Nb at 1.99 Å, 1 Zr at 2.07 Å, 2 La at 2.87 Å, 2 K at 2.87 Å
Volume 133.9 Å³ per formula unit, formation energy -728 kcal/mol
Same arrangement of atoms: SrCaNiBiO6, SrCrSnWO6, SrCaHfZrO6, BaCaSmFeO6

KNi4LaO12
Space group P4/mmm (No. 123), 18 atoms in the conventional cell
Cell: a = 5.324 Å, c = 7.632 Å
K ×1 at 0.0000 0.0000 0.0000; neighbours 12 O at 2.66–2.81 Å
La ×1 at 0.5000 0.5000 0.5000; neighbours 12 O at 2.55–2.66 Å
Ni ×4 at 0.5000 0.0000 0.7585; neighbours 6 O at 1.84–1.97 Å
O ×8 at 0.7396 0.2604 0.7367; neighbours 2 Ni at 1.89 Å, 1 La at 2.55 Å, 1 K at 2.81 Å
O ×2 at 0.5000 0.0000 0.0000; neighbours 2 Ni at 1.84 Å, 2 K at 2.66 Å
O ×2 at 0.5000 0.0000 0.5000; neighbours 2 Ni at 1.97 Å, 2 La at 2.66 Å
Volume 216.4 Å³ per formula unit, formation energy -303 kcal/mol
Same arrangement of atoms: BaSrFe4O12, BaEuFe4O12, NaSmFe4O12, CaCo4EuO12

KLaO2
Space group R-3m (No. 166), 12 atoms in the conventional cell
Cell: a = 3.702 Å, c = 18.582 Å
K ×3 at 0.3333 0.6667 0.6667; neighbours 6 O at 2.86 Å
La ×3 at 0.0000 0.0000 0.5000; neighbours 6 O at 2.45 Å
O ×6 at 0.6667 0.3333 0.5646; neighbours 3 La at 2.45 Å, 3 K at 2.86 Å
Volume 73.5 Å³ per formula unit, formation energy -268 kcal/mol
Same arrangement of atoms: CaHfN2

K2La4O7
Space group P-31m (No. 162), 13 atoms in the conventional cell
Cell: a = 6.343 Å, c = 7.709 Å
K ×2 at 0.3333 0.6667 0.0000; neighbours 6 O at 3.24 Å
La ×2 at 0.0000 0.0000 0.2774; neighbours 4 O at 2.14–2.32 Å
La ×2 at 0.3333 0.6667 0.5000; neighbours 6 O at 2.43 Å
O ×6 at 0.0000 0.6391 0.3272; neighbours 3 La at 2.32–2.43 Å, 2 K at 3.24 Å
O ×1 at 0.0000 0.0000 0.0000; neighbours 2 La at 2.14 Å
Volume 268.6 Å³ per formula unit, formation energy -906 kcal/mol

KLaP4O12
Space group P2_1 (No. 4), 36 atoms in the conventional cell
Cell: a = 7.280 Å, b = 8.511 Å, c = 8.061 Å, β = 92.14 °
K ×2 at 0.7722 0.0612 0.7210; neighbours 8 O at 2.78–3.12 Å
La ×2 at 0.2670 0.2478 0.7577; neighbours 8 O at 2.42–2.56 Å
P ×2 at 0.6041 0.3240 0.1076; neighbours 4 O at 1.48–1.60 Å
P ×2 at 0.9340 0.1257 0.1021; neighbours 4 O at 1.48–1.60 Å
P ×2 at 0.8749 0.4926 0.6039; neighbours 4 O at 1.48–1.60 Å
P ×2 at 0.5037 0.1010 0.3803; neighbours 4 O at 1.48–1.59 Å
O ×2 at 0.5802 0.4824 0.1800; neighbours 1 P at 1.48 Å, 1 La at 2.56 Å, 1 K at 2.80 Å
O ×2 at 0.8145 0.2786 0.1371; neighbours 2 P at 1.59 Å
O ×2 at 0.4918 0.1995 0.2130; neighbours 2 P at 1.59 Å
O ×2 at 0.6731 0.0037 0.3898; neighbours 1 P at 1.48 Å, 1 La at 2.53 Å, 1 K at 2.78 Å
O ×2 at 0.1858 0.4864 0.9245; neighbours 1 P at 1.48 Å, 1 La at 2.52 Å, 1 K at 2.93 Å
O ×2 at 0.0608 0.1590 0.9664; neighbours 1 P at 1.48 Å, 1 La at 2.42 Å, 1 K at 2.95 Å
O ×2 at 0.4716 0.2042 0.5249; neighbours 1 P at 1.49 Å, 1 La at 2.47 Å, 1 K at 2.92 Å
O ×2 at 0.3347 0.9860 0.3474; neighbours 2 P at 1.59 Å
O ×2 at 0.0477 0.1269 0.2741; neighbours 2 P at 1.59 Å
O ×2 at 0.9573 0.3393 0.6516; neighbours 1 P at 1.48 Å, 1 La at 2.51 Å, 1 K at 2.79 Å
O ×2 at 0.5467 0.2946 0.9315; neighbours 1 P at 1.49 Å, 1 La at 2.46 Å, 1 K at 3.12 Å
O ×2 at 0.1104 0.0504 0.5685; neighbours 1 P at 1.48 Å, 1 La at 2.51 Å, 1 K at 2.79 Å
Volume 249.5 Å³ per formula unit, formation energy -1157 kcal/mol

---

### KLaP4O12
Space group Cc (No. 9), 72 atoms in the conventional cell
Cell: a = 7.386 Å, b = 12.513 Å, c = 11.693 Å, β = 90.24 °
K ×4 at 0.0025 0.8752 0.2030
La ×4 at 0.9959 0.5438 0.6988
P ×4 at 0.6722 0.5269 0.9597
P ×4 at 0.8458 0.1694 0.1814
P ×4 at 0.7180 0.3088 0.6235
P ×4 at 0.2656 0.5734 0.9623
O ×4 at 0.8258 0.2811 0.2215
O ×4 at 0.1329 0.4991 0.5161
O ×4 at 0.2461 0.5807 0.2364
O ×4 at 0.3086 0.3287 0.5460
O ×4 at 0.2186 0.3816 0.3487
O ×4 at 0.7407 0.4575 0.0536
O ×4 at 0.7456 0.5170 0.8425
O ×4 at 0.6931 0.3505 0.4949
O ×4 at 0.4567 0.5119 0.9561
O ×4 at 0.8891 0.6489 0.1721
O ×4 at 0.0535 0.1338 0.1872
O ×4 at 0.1884 0.6918 0.6211
Volume 270.2 Å³ per formula unit, formation energy −1148 kcal/mol

---

### KLaS2O8
Space group P-1 (No. 2), 24 atoms in the conventional cell
Cell: a = 5.428 Å, b = 6.965 Å, c = 8.397 Å, α = 86.74 °, β = 88.23 °, γ = 88.59 °
K ×2 at 0.2455 0.8457 0.1823
La ×2 at 0.6830 0.3201 0.3014
S ×2 at 0.2243 0.1925 0.5464
S ×2 at 0.2392 0.3238 0.0672
O ×2 at 0.0146 0.2122 0.1005
O ×2 at 0.2144 0.0485 0.6798
O ×2 at 0.4591 0.1933 0.0739
O ×2 at 0.7718 0.5785 0.0911
O ×2 at 0.2678 0.4593 0.1945
O ×2 at 0.3958 0.3486 0.5792
O ×2 at 0.3224 0.1096 0.4000
O ×2 at 0.0243 0.7226 0.4776
Volume 158.4 Å³ per formula unit, formation energy −663 kcal/mol

---

### KLaS2O9
Space group P3_121 (No. 152), 39 atoms in the conventional cell
Cell: a = 7.276 Å, c = 13.188 Å
K ×3 at 0.4788 0.0000 0.3333
La ×3 at 0.4816 0.0000 0.8333
S ×6 at 0.4723 0.9998 0.5947
O ×6 at 0.4409 0.1478 0.5313
O ×6 at 0.3409 0.4541 0.6718
O ×6 at 0.5005 0.3538 0.8051
O ×3 at 0.0905 0.0000 0.8333
O ×6 at 0.1154 0.4053 0.9975
Volume 201.6 Å³ per formula unit, formation energy −598 kcal/mol

---

### KLaTbSbO6
Space group F-43m (No. 216), 40 atoms in the conventional cell
Cell: a = 8.284 Å
K ×4 at 0.5000 0.5000 0.5000
La ×4 at 0.5000 0.5000 0.0000
Tb ×4 at 0.2500 0.7500 0.2500
Sb ×4 at 0.7500 0.2500 0.7500
O ×24 at 0.4858 0.2500 0.2500
Volume 142.1 Å³ per formula unit, formation energy −637 kcal/mol